Crystal structures (computed, machine-learned potential, ±0.7 kcal/mol per atom)

### SrBr2O
Space group Pnma (No. 62), 16 atoms in the conventional cell
Cell: a = 10.976 Å, b = 4.778 Å, c = 8.092 Å
Sr ×4 at 0.3174 0.2500 0.6275; neighbours 2 O at 2.53 Å, 7 Br at 3.12–3.19 Å
Br ×4 at 0.1068 0.2500 0.8864; neighbours 4 Sr at 3.12–3.19 Å
Br ×4 at 0.6050 0.2500 0.1336; neighbours 3 Sr at 3.15–3.19 Å
O ×4 at 0.2584 0.2500 0.1352; neighbours 2 Sr at 2.53 Å
Volume 106.1 Å³ per formula unit, formation energy -125 kcal/mol

### Sb
Space group Im-3m (No. 229), 2 atoms in the conventional cell
Cell: a = 3.730 Å
Sb ×2 at 0.5000 0.5000 0.5000; neighbours 8 Sb at 3.23 Å
Volume 25.9 Å³ per formula unit, formation energy 6 kcal/mol

* * *

### LiPrS2O8
Space group P2_1/c (No. 14), 48 atoms in the conventional cell
Cell: a = 13.595 Å, b = 6.660 Å, c = 6.986 Å, β = 104.62 °
Li ×4; neighbours 4 O at 1.87–2.04 Å
Pr ×4; neighbours 9 O at 2.38–2.62 Å
S ×4; neighbours 4 O at 1.45–1.49 Å
S ×4; neighbours 4 O at 1.45–1.50 Å
O ×4; neighbours 1 S at 1.50 Å, 2 Pr at 2.46–2.57 Å
O ×4; neighbours 1 S at 1.45 Å, 1 Pr at 2.40 Å
O ×4; neighbours 1 S at 1.48 Å, 2 Pr at 2.46–2.62 Å
O ×4; neighbours 1 S at 1.46 Å, 1 Pr at 2.38 Å
O ×4; neighbours 1 S at 1.49 Å, 2 Pr at 2.46–2.58 Å
O ×4; neighbours 1 S at 1.46 Å, 2 Li at 2.01–2.04 Å
O ×4; neighbours 1 S at 1.45 Å, 1 Li at 1.87 Å
O ×4; neighbours 1 S at 1.49 Å, 1 Li at 1.96 Å, 1 Pr at 2.54 Å
Volume 153.0 Å³ per formula unit, formation energy -647 kcal/mol

### Li2Cr4P4O15
Space group P-1 (No. 2), 100 atoms in the conventional cell
Cell: a = 8.546 Å, b = 9.253 Å, c = 17.751 Å, α = 95.28 °, β = 97.38 °, γ = 107.28 °
Li ×2; neighbours 3 O at 1.94–1.99 Å
Li ×2; neighbours 3 O at 1.81–2.47 Å
Li ×2; neighbours 2 O at 1.85 Å
Li ×2; neighbours 4 O at 1.90–2.30 Å
Cr ×2; neighbours 5 O at 2.00–2.26 Å
Cr ×2; neighbours 5 O at 1.98–2.22 Å
Cr ×1; neighbours 4 O at 2.01–2.04 Å
Cr ×2; neighbours 5 O at 1.99–2.31 Å
Cr ×2; neighbours 6 O at 2.03–2.45 Å
Cr ×2; neighbours 5 O at 2.01–2.21 Å
Cr ×2; neighbours 6 O at 2.04–2.41 Å
Cr ×2; neighbours 5 O at 1.96–2.37 Å
Cr ×1; neighbours 6 O at 2.02–2.29 Å
P ×2; neighbours 4 O at 1.49–1.61 Å
P ×2; neighbours 4 O at 1.49–1.66 Å
P ×2; neighbours 4 O at 1.49–1.57 Å
P ×2; neighbours 4 O at 1.50–1.60 Å
P ×2; neighbours 4 O at 1.49–1.62 Å
P ×2; neighbours 4 O at 1.53 Å
P ×2; neighbours 4 O at 1.50–1.56 Å
P ×2; neighbours 4 O at 1.52–1.55 Å
O ×2; neighbours 1 P at 1.50 Å, 2 Cr at 2.04–2.45 Å
O ×2; neighbours 1 P at 1.57 Å, 2 Cr at 2.00–2.05 Å
O ×2; neighbours 2 P at 1.61–1.66 Å, 1 Li at 2.47 Å
O ×2; neighbours 1 P at 1.49 Å, 1 Cr at 2.02 Å
O ×2; neighbours 1 P at 1.49 Å, 1 Cr at 2.12 Å, 1 Li at 2.30 Å
O ×2; neighbours 1 P at 1.50 Å, 2 Cr at 2.03–2.41 Å
O ×2; neighbours 1 P at 1.57 Å, 1 Li at 1.86 Å, 1 Cr at 2.08 Å
O ×2; neighbours 1 P at 1.54 Å, 2 Cr at 2.01–2.26 Å
O ×2; neighbours 1 P at 1.56 Å, 2 Cr at 2.10–2.22 Å, 1 Li at 2.11 Å
O ×2; neighbours 1 P at 1.56 Å, 2 Cr at 2.07 Å
O ×2; neighbours 1 P at 1.49 Å, 1 Cr at 2.17 Å
O ×2; neighbours 2 P at 1.60–1.62 Å
O ×2; neighbours 1 P at 1.50 Å, 1 Cr at 2.04 Å
O ×2; neighbours 1 P at 1.49 Å, 1 Cr at 1.96 Å
O ×2; neighbours 1 P at 1.54 Å, 1 Li at 1.90 Å, 1 Cr at 2.09 Å
O ×2; neighbours 1 P at 1.52 Å, 1 Li at 1.99 Å, 1 Cr at 2.11 Å
O ×2; neighbours 1 P at 1.56 Å, 2 Cr at 2.07–2.10 Å
O ×2; neighbours 1 P at 1.53 Å, 2 Cr at 2.08–2.31 Å
O ×2; neighbours 1 P at 1.52 Å, 2 Cr at 1.98–2.29 Å
O ×2; neighbours 1 P at 1.56 Å, 1 Li at 1.81 Å, 1 Cr at 2.04 Å
O ×2; neighbours 1 P at 1.53 Å, 1 Li at 1.93 Å, 1 Cr at 2.08 Å
O ×2; neighbours 1 P at 1.55 Å, 2 Cr at 1.99–2.10 Å
O ×2; neighbours 1 P at 1.53 Å, 1 Li at 1.85 Å, 1 Cr at 2.21 Å
O ×2; neighbours 1 P at 1.54 Å, 2 Cr at 2.07–2.42 Å
O ×2; neighbours 1 P at 1.54 Å, 2 Cr at 2.06–2.13 Å
O ×2; neighbours 1 P at 1.56 Å, 2 Cr at 2.05 Å
O ×2; neighbours 1 P at 1.55 Å, 1 Li at 1.96 Å, 2 Cr at 2.12–2.37 Å
O ×2; neighbours 1 P at 1.50 Å, 1 Cr at 2.01 Å
O ×2; neighbours 1 P at 1.51 Å, 1 Li at 2.02 Å, 1 Cr at 2.29 Å
O ×2; neighbours 1 P at 1.53 Å, 1 Li at 1.94 Å, 1 Cr at 2.04 Å
Volume 329.1 Å³ per formula unit, formation energy -1353 kcal/mol

### Eu3Sn2S7
Space group Pbam (No. 55), 24 atoms in the conventional cell
Cell: a = 11.335 Å, b = 12.565 Å, c = 3.942 Å
Eu ×2; neighbours 8 S at 3.11–3.16 Å
Eu ×4; neighbours 8 S at 2.96–3.24 Å
Sn ×4; neighbours 5 S at 2.39–2.79 Å
S ×4; neighbours 2 Sn at 2.46 Å, 2 Eu at 3.06–3.24 Å
S ×4; neighbours 1 Sn at 2.39 Å, 4 Eu at 3.02–3.16 Å
S ×4; neighbours 1 Sn at 2.46 Å, 4 Eu at 2.96–3.11 Å
S ×2; neighbours 2 Sn at 2.79 Å, 4 Eu at 3.03 Å
Volume 280.8 Å³ per formula unit, formation energy -419 kcal/mol

### Na2Fe2F7
Space group C2/c (No. 15), 176 atoms in the conventional cell
Cell: a = 12.567 Å, b = 7.369 Å, c = 24.539 Å, β = 99.75 °
Na ×4; neighbours 8 F at 2.39–2.83 Å
Na ×4; neighbours 8 F at 2.18–2.80 Å
Na ×4; neighbours 8 F at 2.40–2.88 Å
Na ×4; neighbours 8 F at 2.35–2.89 Å
Na ×8; neighbours 8 F at 2.27–2.88 Å
Na ×8; neighbours 7 F at 2.15–2.71 Å
Fe ×8; neighbours 6 F at 2.00–2.03 Å
Fe ×8; neighbours 6 F at 1.99–2.04 Å
Fe ×4; neighbours 6 F at 1.92–1.97 Å
Fe ×4; neighbours 6 F at 1.91–1.95 Å
Fe ×8; neighbours 6 F at 1.93–1.96 Å
F ×8; neighbours 2 Fe at 1.92–2.03 Å, 2 Na at 2.59–2.88 Å
F ×8; neighbours 2 Fe at 1.95–2.03 Å, 2 Na at 2.62–2.89 Å
F ×8; neighbours 2 Fe at 1.93–2.03 Å, 2 Na at 2.60–2.68 Å
F ×8; neighbours 2 Fe at 1.93–2.03 Å, 2 Na at 2.50–2.69 Å
F ×8; neighbours 2 Fe at 1.92–2.02 Å, 2 Na at 2.51–2.83 Å
F ×8; neighbours 2 Fe at 1.91–2.01 Å, 2 Na at 2.41–2.88 Å
F ×8; neighbours 2 Fe at 1.93–2.04 Å, 2 Na at 2.51–2.63 Å
F ×8; neighbours 2 Fe at 1.93–2.04 Å, 2 Na at 2.59–2.63 Å
F ×8; neighbours 2 Fe at 1.99 Å, 1 Na at 2.65 Å
F ×8; neighbours 2 Fe at 1.99 Å, 2 Na at 2.71–2.80 Å
F ×8; neighbours 1 Fe at 1.97 Å, 3 Na at 2.20–2.40 Å
F ×8; neighbours 1 Fe at 1.93 Å, 3 Na at 2.15–2.48 Å
F ×8; neighbours 1 Fe at 1.95 Å, 3 Na at 2.27–2.54 Å
F ×8; neighbours 1 Fe at 1.96 Å, 3 Na at 2.18–2.50 Å
Volume 140.0 Å³ per formula unit, formation energy -695 kcal/mol